Crystal structures (calculated, ±0.03 eV per atom)

RbVOF3
Space group Pbam (No. 55), 24 atoms in the conventional cell
Cell: a = 6.676 Å, b = 14.711 Å, c = 3.865 Å
Rb ×4 at 0.7016 0.8301 0.0000
V ×4 at 0.6577 0.5869 0.5000
O ×4 at 0.8928 0.6068 0.5000
F ×4 at 0.6554 0.4543 0.5000
F ×4 at 0.5402 0.7044 0.5000
F ×4 at 0.6127 0.5857 0.0000
Volume 94.9 Å³ per formula unit, formation energy -18.05 eV per formula unit

Rb2Zr3OF12
Space group R-3m (No. 166), 108 atoms in the conventional cell
Cell: a = 7.692 Å, c = 29.567 Å
Rb ×3 at 0.3333 0.6667 0.6667
Rb ×3 at 0.0000 0.0000 0.5000
Rb ×6 at 0.6667 0.3333 0.4705
Zr ×18 at 0.1823 0.3646 0.3939
O ×6 at 0.6667 0.3333 0.6211
F ×18 at 0.7767 0.8883 0.5944
F ×18 at 0.4970 0.5030 0.5921
F ×18 at 0.3333 0.0181 0.6667
F ×18 at 0.6215 0.8108 0.4607
Volume 252.5 Å³ per formula unit, formation energy -69.25 eV per formula unit
Same arrangement of atoms: Rb2Hf3OF12

ReO2F3
Space group P2_1/c (No. 14), 96 atoms in the conventional cell
Cell: a = 15.338 Å, b = 9.884 Å, c = 9.189 Å, β = 95.39 °
Re ×4 at 0.0457 0.8350 0.2458
Re ×4 at 0.7430 0.1749 0.4512
Re ×4 at 0.7532 0.8193 0.9552
Re ×4 at 0.5436 0.8354 0.1966
O ×4 at 0.0287 0.2182 0.8874
O ×4 at 0.6683 0.4030 0.0430
O ×4 at 0.4621 0.6218 0.5703
O ×4 at 0.1676 0.2660 0.6449
O ×4 at 0.8088 0.5898 0.5865
O ×4 at 0.6816 0.2605 0.8075
O ×4 at 0.4904 0.8093 0.3451
O ×4 at 0.0165 0.0887 0.6381
F ×4 at 0.7102 0.5408 0.3376
F ×4 at 0.4153 0.9927 0.7592
F ×4 at 0.8552 0.2439 0.8691
F ×4 at 0.0830 0.5113 0.6565
F ×4 at 0.3376 0.2902 0.1852
F ×4 at 0.8424 0.3804 0.1140
F ×4 at 0.2456 0.8318 0.9406
F ×4 at 0.4447 0.1572 0.3566
F ×4 at 0.2132 0.5256 0.1360
F ×4 at 0.3666 0.1419 0.9596
F ×4 at 0.9381 0.1720 0.1585
F ×4 at 0.7421 0.6649 0.0645
Volume 86.7 Å³ per formula unit, formation energy -11.74 eV per formula unit